Relaxed crystal structures (calculated, ±0.7 kcal/mol per atom)

MgPmO3
Space group Amm2 (No. 38), 10 atoms in the conventional cell
Cell: a = 4.147 Å, b = 4.664 Å, c = 6.465 Å
Pm ×2 at 0.0000 0.0000 0.8840
Mg ×2 at 0.5000 0.0000 0.5198
O ×4 at 0.5000 0.7334 0.2829
O ×2 at 0.0000 0.0000 0.5303
Volume 62.5 Å³ per formula unit, formation energy -327 kcal/mol

MgPr2PtO6
Space group P2_1/c (No. 14), 20 atoms in the conventional cell
Cell: a = 5.466 Å, b = 5.661 Å, c = 9.493 Å, β = 124.93 °
Pr ×4 at 0.7368 0.4424 0.7503
Mg ×2 at 0.0000 0.0000 0.0000
Pt ×2 at 0.5000 0.0000 0.5000
O ×4 at 0.8414 0.0282 0.7485
O ×4 at 0.3529 0.7048 0.5489
O ×4 at 0.2501 0.2001 0.5482
Volume 120.4 Å³ per formula unit, formation energy -642 kcal/mol

Rb2MgPr2W4O16
Space group C2 (No. 5), 50 atoms in the conventional cell
Cell: a = 10.535 Å, b = 11.325 Å, c = 7.381 Å, β = 131.12 °
Rb ×2 at 0.5000 0.2762 0.0000
Rb ×2 at 0.5000 0.7595 0.5000
Pr ×2 at 0.5000 0.7309 0.0000
Pr ×2 at 0.5000 0.2451 0.5000
Mg ×2 at 0.5000 0.5146 0.5000
W ×4 at 0.2907 0.9883 0.0301
W ×4 at 0.7038 0.0071 0.4668
O ×4 at 0.2620 0.0608 0.7526
O ×4 at 0.7032 0.9463 0.7104
O ×4 at 0.7713 0.8421 0.1126
O ×4 at 0.2353 0.1547 0.3882
O ×4 at 0.5316 0.8995 0.2293
O ×4 at 0.4711 0.0989 0.2531
O ×4 at 0.1063 0.0843 0.8940
O ×4 at 0.8855 0.9089 0.5767
Volume 331.7 Å³ per formula unit, formation energy -1484 kcal/mol


Relaxed crystal structure (±0.03 eV/atom)

### MgPrSb2O6
Space group P1 (No. 1), 20 atoms in the conventional cell
Cell: a = 5.697 Å, b = 6.383 Å, c = 7.780 Å, α = 86.15 °, β = 89.72 °, γ = 80.18 °
Pr ×1 at 0.9799 0.3115 0.9900; neighbours 7 O at 2.30–2.85 Å
Pr ×1 at 0.5529 0.6627 0.4778; neighbours 8 O at 2.43–3.31 Å
Mg ×1 at 0.5328 0.8760 0.0605; neighbours 5 O at 1.98–2.18 Å
Mg ×1 at 0.0177 0.2152 0.4539; neighbours 5 O at 2.03–2.27 Å
Sb ×1 at 0.0254 0.7791 0.2600; neighbours 3 O at 1.92–2.12 Å
Sb ×1 at 0.0673 0.7932 0.7886; neighbours 5 O at 1.89–2.09 Å
Sb ×1 at 0.5407 0.1649 0.7112; neighbours 3 O at 1.98–2.16 Å
Sb ×1 at 0.4580 0.2877 0.2276; neighbours 3 O at 1.96–2.02 Å
O ×1 at 0.1891 0.8875 0.5658; neighbours 1 Sb at 1.96 Å, 1 Mg at 2.27 Å, 1 Pr at 2.43 Å
O ×1 at 0.0723 0.0701 0.2294; neighbours 1 Sb at 1.92 Å, 1 Mg at 2.03 Å, 1 Pr at 2.34 Å
O ×1 at 0.2289 0.9817 0.9048; neighbours 1 Sb at 1.91 Å, 1 Mg at 2.11 Å, 1 Pr at 2.46 Å
O ×1 at 0.2348 0.5104 0.8056; neighbours 1 Sb at 1.89 Å, 2 Pr at 2.48–3.31 Å
O ×1 at 0.3578 0.6805 0.1974; neighbours 1 Sb at 1.96 Å, 1 Mg at 1.98 Å, 1 Pr at 2.44 Å
O ×1 at 0.3026 0.3704 0.4444; neighbours 1 Sb at 1.96 Å, 1 Mg at 2.04 Å, 1 Pr at 2.56 Å
O ×1 at 0.6710 0.1310 0.9483; neighbours 1 Sb at 1.98 Å, 1 Mg at 2.07 Å, 1 Pr at 2.30 Å
O ×1 at 0.5986 0.9831 0.3003; neighbours 1 Sb at 2.02 Å, 1 Mg at 2.09 Å, 1 Pr at 2.44 Å
O ×1 at 0.7466 0.8497 0.6904; neighbours 2 Sb at 1.95–2.16 Å, 1 Pr at 2.47 Å
O ×1 at 0.7506 0.3996 0.2789; neighbours 1 Sb at 1.97 Å, 1 Mg at 2.18 Å, 2 Pr at 2.48–2.64 Å
O ×1 at 0.7998 0.3289 0.6479; neighbours 1 Sb at 1.99 Å, 1 Mg at 2.04 Å, 2 Pr at 2.62–2.85 Å
O ×1 at 0.8956 0.7166 0.0171; neighbours 2 Sb at 2.09–2.12 Å, 1 Mg at 2.18 Å, 1 Pr at 2.57 Å
Volume 139.0 Å³ per formula unit, formation energy −2.269 eV/atom